Relaxed crystal structures (computed, machine-learned potential, ±0.07 eV/atom)

### LiNiPO4
Space group P-1 (No. 2), 28 atoms in the conventional cell
Cell: a = 5.422 Å, b = 6.228 Å, c = 9.123 Å, α = 74.25 °, β = 79.51 °, γ = 74.05 °
Li ×2 at 0.8189 0.3679 0.8632; neighbours 5 O at 2.05–2.39 Å
Li ×2 at 0.3024 0.4646 0.7660; neighbours 4 O at 2.00–2.10 Å
Ni ×2 at 0.6940 0.0611 0.2104; neighbours 6 O at 1.99–2.35 Å
Ni ×2 at 0.7848 0.1640 0.5786; neighbours 6 O at 1.95–2.15 Å
P ×2 at 0.8364 0.8260 0.9120; neighbours 4 O at 1.53–1.55 Å
P ×2 at 0.6779 0.7025 0.5420; neighbours 4 O at 1.51–1.56 Å
O ×2 at 0.6505 0.7231 0.8614; neighbours 1 P at 1.53 Å, 1 Ni at 2.08 Å, 1 Li at 2.15 Å
O ×2 at 0.1193 0.6799 0.9035; neighbours 1 P at 1.55 Å, 2 Li at 2.02–2.14 Å, 1 Ni at 2.08 Å
O ×2 at 0.2449 0.1628 0.9198; neighbours 1 P at 1.53 Å, 1 Ni at 1.99 Å, 2 Li at 2.08–2.39 Å
O ×2 at 0.8541 0.0636 0.8056; neighbours 1 P at 1.55 Å, 1 Li at 2.05 Å, 2 Ni at 2.07–2.35 Å
O ×2 at 0.8570 0.8475 0.5527; neighbours 1 P at 1.53 Å, 2 Ni at 1.97–2.08 Å
O ×2 at 0.3973 0.7643 0.6228; neighbours 1 P at 1.56 Å, 2 Ni at 2.02–2.13 Å, 1 Li at 2.10 Å
O ×2 at 0.7933 0.4554 0.6173; neighbours 1 P at 1.51 Å, 1 Ni at 1.95 Å, 1 Li at 2.18 Å
O ×2 at 0.3715 0.2486 0.6281; neighbours 1 P at 1.56 Å, 1 Li at 2.00 Å, 2 Ni at 2.15 Å
Volume 70.8 Å³ per formula unit, formation energy -2.239 eV/atom

### ErRu2
Space group P6_3/mmc (No. 194), 12 atoms in the conventional cell
Cell: a = 5.219 Å, c = 8.743 Å
Er ×4 at 0.3333 0.6667 0.4336; neighbours 12 Ru at 3.06–3.13 Å, 4 Er at 3.21–3.23 Å
Ru ×6 at 0.1710 0.3421 0.7500; neighbours 6 Ru at 2.54–2.68 Å, 6 Er at 3.06–3.13 Å
Ru ×2 at 0.0000 0.0000 0.0000; neighbours 6 Ru at 2.68 Å, 6 Er at 3.07 Å
Volume 51.6 Å³ per formula unit, formation energy -0.313 eV/atom

### UCr6P4
Space group Pmmn (No. 59), 22 atoms in the conventional cell, origin choice 2
Cell: a = 3.443 Å, b = 6.995 Å, c = 12.000 Å
U ×2 at 0.2500 0.7500 0.1818; neighbours 6 P at 2.82–2.85 Å, 12 Cr at 2.98–3.52 Å, 2 U at 3.44 Å
Cr ×4 at 0.2500 0.5564 0.9243; neighbours 4 P at 2.34–2.37 Å, 7 Cr at 2.62–3.44 Å, 3 U at 3.03–3.37 Å
Cr ×4 at 0.7500 0.5543 0.5894; neighbours 5 P at 2.39–2.45 Å, 9 Cr at 2.70–3.44 Å, 1 U at 3.47 Å
Cr ×2 at 0.7500 0.7500 0.3843; neighbours 4 P at 2.30–2.37 Å, 8 Cr at 2.76–3.44 Å, 2 U at 2.98 Å
Cr ×2 at 0.2500 0.2500 0.2169; neighbours 5 P at 2.41–2.51 Å, 8 Cr at 2.70–3.44 Å, 2 U at 3.52 Å
P ×2 at 0.2500 0.7500 0.5116; neighbours 8 Cr at 2.30–2.45 Å
P ×4 at 0.2500 0.5288 0.7275; neighbours 6 Cr at 2.37–2.41 Å, 2 U at 2.82 Å
P ×2 at 0.7500 0.7500 0.9920; neighbours 7 Cr at 2.34–2.51 Å, 2 U at 2.85 Å
Volume 144.5 Å³ per formula unit, formation energy -0.595 eV/atom

### BaNb8O14
Space group Cmc2_1 (No. 36), 184 atoms in the conventional cell
Cell: a = 23.666 Å, b = 10.336 Å, c = 9.381 Å
Ba ×8 at 0.8646 0.7629 0.4928; neighbours 12 O at 2.79–3.21 Å
Nb ×8 at 0.9336 0.3300 0.6238; neighbours 5 O at 2.03–2.16 Å, 4 Nb at 2.74–2.84 Å
Nb ×8 at 0.9331 0.1751 0.3738; neighbours 5 O at 2.03–2.18 Å, 4 Nb at 2.74–2.84 Å
Nb ×8 at 0.8794 0.0890 0.6188; neighbours 5 O at 2.06–2.20 Å, 4 Nb at 2.77–2.86 Å
Nb ×8 at 0.8763 0.5851 0.8816; neighbours 5 O at 2.07–2.20 Å, 4 Nb at 2.79–2.86 Å
Nb ×8 at 0.8177 0.3225 0.6228; neighbours 5 O at 2.04–2.20 Å, 4 Nb at 2.74–2.82 Å
Nb ×8 at 0.8172 0.8261 0.8751; neighbours 5 O at 2.04–2.18 Å, 4 Nb at 2.74–2.86 Å
Nb ×8 at 0.7536 0.5652 0.6370; neighbours 6 O at 1.87–2.09 Å
Nb ×4 at 0.5000 0.0913 0.6153; neighbours 6 O at 1.94–2.05 Å
Nb ×4 at 0.5000 0.5871 0.8811; neighbours 6 O at 1.92–2.03 Å
O ×8 at 0.9371 0.3372 0.2425; neighbours 3 Nb at 2.05–2.10 Å, 1 Ba at 3.08 Å
O ×8 at 0.9386 0.1674 0.7594; neighbours 3 Nb at 2.03–2.11 Å, 1 Ba at 2.90 Å
O ×8 at 0.9371 0.5039 0.5067; neighbours 3 Nb at 2.02–2.11 Å, 1 Ba at 3.18 Å
O ×8 at 0.9373 0.0029 0.9907; neighbours 3 Nb at 2.00–2.14 Å, 1 Ba at 2.97 Å
O ×8 at 0.8748 0.5967 0.2600; neighbours 3 Nb at 2.03–2.20 Å, 1 Ba at 2.79 Å
O ×8 at 0.8752 0.0920 0.2422; neighbours 3 Nb at 2.03–2.20 Å, 1 Ba at 2.79 Å
O ×8 at 0.8129 0.4988 0.5099; neighbours 3 Nb at 1.97–2.11 Å, 1 Ba at 3.00 Å
O ×8 at 0.8110 0.0109 0.5069; neighbours 3 Nb at 2.03–2.10 Å, 1 Ba at 2.86 Å
O ×8 at 0.8118 0.3389 0.2479; neighbours 3 Nb at 1.99–2.13 Å, 1 Ba at 2.90 Å
O ×8 at 0.8115 0.8452 0.2430; neighbours 3 Nb at 2.06–2.10 Å, 1 Ba at 2.79 Å
O ×8 at 0.7527 0.2314 0.5120; neighbours 3 Nb at 2.08 Å, 1 Ba at 2.80 Å
O ×8 at 0.7511 0.0863 0.2446; neighbours 3 Nb at 1.87–2.20 Å
O ×4 at 0.5000 0.5673 0.2668; neighbours 3 Nb at 1.92–2.18 Å
O ×4 at 0.0000 0.2514 0.4988; neighbours 4 Nb at 2.12 Å
O ×4 at 0.5000 0.7485 0.0025; neighbours 2 Nb at 1.97–2.02 Å, 2 Ba at 3.21 Å
O ×4 at 0.0000 0.4348 0.7304; neighbours 3 Nb at 1.94–2.16 Å
Volume 286.8 Å³ per formula unit, formation energy -2.754 eV/atom

---

Relaxed crystal structure (±0.03 eV per atom)

### Rb2NaTaF6
Space group Immm (No. 71), 20 atoms in the conventional cell
Cell: a = 5.896 Å, b = 6.329 Å, c = 8.566 Å
Rb ×4 at 0.0000 0.5000 0.2494; neighbours 12 F at 2.95–3.17 Å
Na ×2 at 0.5000 0.5000 0.0000; neighbours 6 F at 2.24 Å
Ta ×2 at 0.5000 0.5000 0.5000; neighbours 6 F at 2.05–2.08 Å
F ×8 at 0.2258 0.7467 0.0000; neighbours 1 Ta at 2.08 Å, 1 Na at 2.25 Å, 4 Rb at 2.96–3.13 Å
F ×4 at 0.5000 0.5000 0.7391; neighbours 1 Ta at 2.05 Å, 1 Na at 2.24 Å, 4 Rb at 2.95–3.17 Å
Volume 159.8 Å³ per formula unit, formation energy −29.39 eV per formula unit